# Relaxed crystal structures (computed, ±0.7 kcal/mol per atom)

Cr7Se8
Space group C2/m (No. 12), 30 atoms in the conventional cell
Cell: a = 11.927 Å, b = 7.382 Å, c = 8.640 Å, β = 132.66 °
Cr ×2; neighbours 6 Se at 2.61 Å
Cr ×4; neighbours 6 Se at 2.56–2.66 Å
Cr ×4; neighbours 6 Se at 2.56–2.66 Å
Cr ×4; neighbours 6 Se at 2.54–2.66 Å
Se ×4; neighbours 5 Cr at 2.54–2.56 Å
Se ×4; neighbours 6 Cr at 2.61–2.66 Å
Se ×8; neighbours 5 Cr at 2.56–2.62 Å
Volume 279.7 Å³ per formula unit, formation energy -219 kcal/mol

---

Cr2Se3
Space group P-1 (No. 2), 20 atoms in the conventional cell
Cell: a = 6.778 Å, b = 7.214 Å, c = 8.492 Å, α = 90.54 °, β = 103.56 °, γ = 105.11 °
Cr ×2; neighbours 6 Se at 2.45–2.59 Å
Cr ×2; neighbours 6 Se at 2.45–2.60 Å
Cr ×2; neighbours 6 Se at 2.46–2.58 Å
Cr ×2; neighbours 6 Se at 2.49–2.58 Å
Se ×2; neighbours 4 Cr at 2.48–2.53 Å
Se ×2; neighbours 4 Cr at 2.49–2.54 Å
Se ×2; neighbours 3 Cr at 2.45 Å
Se ×2; neighbours 4 Cr at 2.49–2.58 Å
Se ×2; neighbours 4 Cr at 2.50–2.58 Å
Se ×2; neighbours 5 Cr at 2.54–2.60 Å
Volume 97.1 Å³ per formula unit, formation energy -82 kcal/mol

---

Cr2Se3
Space group R-3 (No. 148), 30 atoms in the conventional cell
Cell: a = 6.252 Å, c = 17.292 Å
Cr ×3; neighbours 6 Se at 2.51 Å
Cr ×3; neighbours 6 Se at 2.52 Å
Cr ×6; neighbours 6 Se at 2.50–2.55 Å
Se ×18; neighbours 4 Cr at 2.50–2.55 Å
Volume 97.6 Å³ per formula unit, formation energy -83 kcal/mol
Same arrangement of atoms: Al2O3, Cr2S3

---

Cr7Se10
Space group C2/m (No. 12), 68 atoms in the conventional cell
Cell: a = 58.153 Å, b = 3.605 Å, c = 6.270 Å, β = 95.51 °
Cr ×4; neighbours 6 Se at 2.46–2.61 Å
Cr ×4; neighbours 6 Se at 2.48–2.60 Å
Cr ×4; neighbours 6 Se at 2.49–2.59 Å
Cr ×4; neighbours 6 Se at 2.48–2.59 Å
Cr ×4; neighbours 6 Se at 2.45–2.65 Å
Cr ×4; neighbours 6 Se at 2.49–2.58 Å
Cr ×4; neighbours 6 Se at 2.55–2.59 Å
Se ×4; neighbours 5 Cr at 2.51–2.65 Å
Se ×4; neighbours 5 Cr at 2.56–2.59 Å
Se ×4; neighbours 5 Cr at 2.56–2.59 Å
Se ×4; neighbours 5 Cr at 2.56–2.60 Å
Se ×4; neighbours 3 Cr at 2.49 Å
Se ×4; neighbours 3 Cr at 2.45 Å
Se ×4; neighbours 4 Cr at 2.48–2.55 Å
Se ×4; neighbours 4 Cr at 2.49–2.55 Å
Se ×4; neighbours 4 Cr at 2.48–2.55 Å
Se ×4; neighbours 4 Cr at 2.49–2.56 Å
Volume 327.1 Å³ per formula unit, formation energy -272 kcal/mol